# L2Se3 in I-42d (No. 122): L = La, Ce, Pr, Nd, Pm, Sm, Tb, Ho, Er, Tm and Lu (computed, machine-learned potential, ±0.03 eV/atom)

compound: La2Se3, Ce2Se3, Pr2Se3, Nd2Se3, Pm2Se3, Sm2Se3, Tb2Se3, Ho2Se3, Er2Se3, Tm2Se3, Lu2Se3
a (Å): 9.003, 8.898, 8.834, 8.786, 8.754, 8.720, 8.612, 8.588, 8.566, 8.546, 8.483
c (Å): 26.973, 26.695, 26.502, 26.365, 26.273, 26.167, 25.874, 25.742, 25.680, 25.627, 25.479
energy of formation (eV/atom): -2.303, -2.250, -2.214, -2.205, -2.218, -2.158, -2.139, -2.127, -2.121, -2.076, -2.034

* * *

# Reactions of Na2Se with selenides of group 14 (±0.5 eV)

element,reaction,reaction energy per formula unit formed (eV),change in volume (%)
Si,2 SiSe2 + 3 Na2Se -> Na6Si2Se7,-1.95,-3.2
Ge,2 GeSe2 + 3 Na2Se -> Na6Ge2Se7,-1.76,-0.1
Sn,2 SnSe2 + 3 Na2Se -> Na6Sn2Se7,-1.38,6.9

* * *

# Reactions of Yb2Se3 with selenides of the alkali metals (±0.12 eV)

| element | reaction | reaction energy per formula unit formed (eV) | change in volume (%) |
| --- | --- | --- | --- |
| Na | Na2Se + Yb2Se3 -> 2 NaYbSe2 | -0.63 | -8.1 |
| K | K2Se + Yb2Se3 -> 2 KYbSe2 | -0.80 | -10.0 |
| Cs | Cs2Se + Yb2Se3 -> 2 CsYbSe2 | -0.74 | -6.4 |

* * *

# Reactions of Ag2Se with selenides of the alkali metals (±4 kcal/mol)

| element | reaction | reaction energy per formula unit formed (kcal/mol) | change in volume (%) |
| --- | --- | --- | --- |
| K | K2Se + 3 Ag2Se → 2 KAg3Se2 | -11 | -1.7 |
| Rb | Rb2Se + 3 Ag2Se → 2 RbAg3Se2 | -14 | -3.6 |
| Cs | Cs2Se + 3 Ag2Se → 2 CsAg3Se2 | -17 | 0.2 |